Relaxed crystal structures (computed, ±0.07 eV/atom)

Tm2N3
Space group Ia-3 (No. 206), 80 atoms in the conventional cell
Cell: a = 10.634 Å
Tm ×8 at 0.2500 0.7500 0.2500
Tm ×24 at 0.2500 0.4710 0.0000
N ×48 at 0.6204 0.3887 0.6487
Volume 75.2 Å³ per formula unit, formation energy -0.535 eV/atom
Same arrangement of atoms: Ce2O3, Y2O3, V2O3, Fe2O3

---

U2N3
Space group P-3m1 (No. 164), 5 atoms in the conventional cell
Cell: a = 3.692 Å, c = 5.766 Å
U ×2 at 0.3333 0.6667 0.2438
N ×1 at 0.0000 0.0000 0.0000
N ×2 at 0.3333 0.6667 0.6445
Volume 68.1 Å³ per formula unit, formation energy -1.520 eV/atom
Same arrangement of atoms: Eu2O3, La2O3, Ac2O3, Sc2O3

---

U4N7
Space group I4cm (No. 108), 88 atoms in the conventional cell
Cell: a = 10.603 Å, c = 10.581 Å
U ×16 at 0.2406 0.0157 0.7584
U ×8 at 0.2362 0.2638 0.9945
U ×4 at 0.5000 0.0000 0.4770
U ×4 at 0.5000 0.5000 0.5060
N ×16 at 0.6210 0.6478 0.1304
N ×8 at 0.1126 0.3874 0.1194
N ×16 at 0.1353 0.1112 0.3819
N ×8 at 0.6355 0.8645 0.8933
N ×8 at 0.3853 0.1147 0.3457
Volume 148.7 Å³ per formula unit, formation energy -1.503 eV/atom

---

VUN2
Space group Pnma (No. 62), 16 atoms in the conventional cell
Cell: a = 5.465 Å, b = 3.156 Å, c = 10.604 Å
U ×4 at 0.5804 0.7500 0.8559
V ×4 at 0.5748 0.2500 0.5965
N ×4 at 0.8341 0.2500 0.7465
N ×4 at 0.7559 0.2500 0.0063
Volume 45.7 Å³ per formula unit, formation energy -1.420 eV/atom